Relaxed crystal structure (calculated, machine-learned potential, ±0.03 eV per atom)

CuSbTe2
Space group R3m (No. 160), 12 atoms in the conventional cell
Cell: a = 3.920 Å, c = 22.947 Å
Cu ×3 at 0.3333 0.6667 0.2882; neighbours 3 Te at 2.63 Å, 3 Sb at 2.85 Å
Sb ×3 at 0.0000 0.0000 0.2130; neighbours 3 Cu at 2.85 Å, 4 Te at 3.00–3.07 Å
Te ×3 at 0.6667 0.3333 0.1270; neighbours 3 Sb at 3.00 Å
Te ×3 at 0.3333 0.6667 0.0134; neighbours 3 Cu at 2.63 Å, 1 Sb at 3.07 Å
Volume 101.8 Å³ per formula unit, formation energy 0.32 eV per formula unit